## Relaxed crystal structures (calculated, ±0.05 eV/atom)

### CuH4C3ClO2
Space group Pbca (No. 61), 88 atoms in the conventional cell
Cell: a = 6.087 Å, b = 20.545 Å, c = 8.022 Å
Cu ×8 at 0.8831 0.6837 0.8655; neighbours 2 C at 2.03 Å, 2 Cl at 2.25 Å
H ×8 at 0.6306 0.4962 0.8865; neighbours 1 O at 1.00 Å
H ×8 at 0.8699 0.6441 0.1645; neighbours 1 C at 1.08 Å
H ×8 at 0.1210 0.5800 0.8718; neighbours 1 C at 1.08 Å
H ×8 at 0.2252 0.6443 0.0130; neighbours 1 C at 1.08 Å
C ×8 at 0.7181 0.5671 0.0220; neighbours 2 O at 1.22–1.32 Å, 1 C at 1.48 Å
C ×8 at 0.8909 0.6163 0.0512; neighbours 1 H at 1.08 Å, 2 C at 1.38–1.48 Å, 1 Cu at 2.03 Å
C ×8 at 0.0878 0.6162 0.9667; neighbours 2 H at 1.08 Å, 1 C at 1.38 Å, 1 Cu at 2.03 Å
Cl ×8 at 0.0412 0.7261 0.6368; neighbours 2 Cu at 2.25 Å
O ×8 at 0.7484 0.5297 0.8900; neighbours 1 H at 1.00 Å, 1 C at 1.32 Å
O ×8 at 0.5614 0.5616 0.1166; neighbours 1 C at 1.22 Å
Volume 125.4 Å³ per formula unit, formation energy -0.564 eV/atom

### Na14Mg4Sn4Si7S5O48
Space group P1 (No. 1), 246 atoms in the conventional cell
Cell: a = 8.920 Å, b = 15.479 Å, c = 21.709 Å, α = 89.84 °, β = 89.44 °, γ = 89.93 °
Na: neighbours 5 to 8 O at 2.22–3.05 Å
Mg: neighbours 4 to 6 O at 1.91–2.58 Å
Si: neighbours 4 O at 1.58–1.70 Å
Sn: neighbours 6 O at 1.92–2.36 Å
S: neighbours 4 O at 1.45–1.52 Å
O: neighbours 0 to 1 Si at 1.58–1.70 Å, 0 to 1 Mg at 1.91–2.58 Å, 0 to 4 Na at 2.22–3.05 Å, 0 to 1 S at 1.45–1.52 Å, 0 to 1 Sn at 1.92–2.36 Å
Volume 999.1 Å³ per formula unit, formation energy -2.374 eV/atom

### Li3TiP2O8
Space group P2_1/c (No. 14), 28 atoms in the conventional cell
Cell: a = 4.899 Å, b = 8.780 Å, c = 7.684 Å, β = 124.73 °
Li ×4 at 0.1776 0.1355 0.1837; neighbours 5 O at 1.99–2.24 Å
Li ×2 at 0.5000 0.5000 0.5000; neighbours 4 O at 1.96–2.00 Å
Ti ×2 at 0.0000 0.5000 0.0000; neighbours 6 O at 1.99–2.11 Å
P ×4 at 0.6886 0.1824 0.7145; neighbours 4 O at 1.51–1.55 Å
O ×4 at 0.6708 0.3559 0.7432; neighbours 1 P at 1.55 Å, 2 Li at 2.00–2.19 Å, 1 Ti at 2.11 Å
O ×4 at 0.7522 0.0967 0.9042; neighbours 1 P at 1.51 Å, 3 Li at 1.96–2.24 Å
O ×4 at 0.9730 0.3534 0.1877; neighbours 1 P at 1.55 Å, 1 Ti at 1.99 Å, 1 Li at 2.17 Å
O ×4 at 0.3538 0.1347 0.5125; neighbours 1 P at 1.54 Å, 1 Ti at 2.05 Å, 1 Li at 2.15 Å
Volume 135.8 Å³ per formula unit, formation energy -2.751 eV/atom

### Li10Ti11Nb6O42
Space group P1 (No. 1), 69 atoms in the conventional cell
Cell: a = 5.092 Å, b = 5.093 Å, c = 32.407 Å, α = 89.95 °, β = 89.97 °, γ = 60.02 °
Li: neighbours 3 to 6 O at 1.92–2.47 Å
Ti: neighbours 6 O at 1.80–2.18 Å, 0 to 1 Ti at 2.79 Å
Nb: neighbours 6 O at 1.85–2.16 Å
O: neighbours 0 to 3 Ti at 1.80–2.18 Å, 0 to 3 Li at 1.92–2.47 Å, 0 to 2 Nb at 1.85–2.16 Å
Volume 728.0 Å³ per formula unit, formation energy -2.959 eV/atom

### Rb4GeP4Se12
Space group Pca2_1 (No. 29), 84 atoms in the conventional cell
Cell: a = 14.088 Å, b = 7.277 Å, c = 24.160 Å
Rb ×4 at 0.0299 0.7054 0.9381; neighbours 10 Se at 3.44–4.19 Å
Rb ×4 at 0.3785 0.8126 0.8390; neighbours 10 Se at 3.48–4.28 Å
Rb ×4 at 0.6801 0.8176 0.7129; neighbours 11 Se at 3.37–4.35 Å
Rb ×4 at 0.8341 0.8049 0.5665; neighbours 10 Se at 3.37–4.22 Å
Ge ×4 at 0.0805 0.6540 0.6320; neighbours 4 Se at 2.36–2.38 Å
P ×4 at 0.0980 0.6922 0.7798; neighbours 3 Se at 2.12–2.32 Å, 1 P at 2.26 Å
P ×4 at 0.4521 0.2511 0.7447; neighbours 3 Se at 2.12–2.29 Å, 1 P at 2.26 Å
P ×4 at 0.1069 0.8596 0.5003; neighbours 3 Se at 2.13–2.30 Å, 1 P at 2.25 Å
P ×4 at 0.2110 0.6302 0.5147; neighbours 3 Se at 2.12–2.32 Å, 1 P at 2.25 Å
Se ×4 at 0.0953 0.4323 0.8196; neighbours 1 P at 2.12 Å, 3 Rb at 3.37–3.60 Å
Se ×4 at 0.1353 0.9281 0.8278; neighbours 1 P at 2.14 Å, 4 Rb at 3.39–4.09 Å
Se ×4 at 0.1960 0.6892 0.7024; neighbours 1 P at 2.32 Å, 1 Ge at 2.37 Å, 3 Rb at 3.60–4.28 Å
Se ×4 at 0.3520 0.3185 0.8072; neighbours 1 P at 2.12 Å, 4 Rb at 3.47–4.04 Å
Se ×4 at 0.4417 0.9845 0.7069; neighbours 1 P at 2.15 Å, 4 Rb at 3.54–4.02 Å
Se ×4 at 0.4439 0.4659 0.6757; neighbours 1 P at 2.29 Å, 1 Ge at 2.36 Å, 3 Rb at 3.64–4.35 Å
Se ×4 at 0.0666 0.9458 0.5887; neighbours 1 P at 2.30 Å, 1 Ge at 2.38 Å, 3 Rb at 3.47–4.22 Å
Se ×4 at 0.5172 0.7674 0.9575; neighbours 1 P at 2.14 Å, 4 Rb at 3.38–3.87 Å
Se ×4 at 0.8162 0.9194 0.9634; neighbours 1 P at 2.13 Å, 3 Rb at 3.37–3.69 Å
Se ×4 at 0.1143 0.4308 0.5641; neighbours 1 P at 2.32 Å, 1 Ge at 2.36 Å, 3 Rb at 3.54–4.13 Å
Se ×4 at 0.2555 0.5170 0.9364; neighbours 1 P at 2.12 Å, 4 Rb at 3.46–4.19 Å
Se ×4 at 0.3233 0.7162 0.5686; neighbours 1 P at 2.14 Å, 3 Rb at 3.49–3.80 Å
Volume 619.2 Å³ per formula unit, formation energy -0.648 eV/atom

### K2FeH3P2O8F2
Space group P1 (No. 1), 36 atoms in the conventional cell
Cell: a = 7.557 Å, b = 7.876 Å, c = 9.163 Å, α = 105.20 °, β = 103.28 °, γ = 94.71 °
K ×1 at 0.8790 0.1243 0.4765; neighbours 5 O at 2.54–2.97 Å, 2 F at 2.64 Å
K ×1 at 0.2804 0.5869 0.9342; neighbours 1 F at 2.63 Å, 6 O at 2.74–3.32 Å, 1 H at 2.77 Å
K ×1 at 0.5433 0.2735 0.2277; neighbours 6 O at 2.69–3.54 Å, 2 F at 2.81–2.84 Å
K ×1 at 0.0425 0.6096 0.4643; neighbours 8 O at 2.65–3.51 Å, 2 F at 2.73–2.89 Å
Fe ×1 at 0.7613 0.7589 0.1392; neighbours 2 F at 1.84–1.87 Å, 3 O at 1.89–1.94 Å
Fe ×1 at 0.9701 0.3142 0.0698; neighbours 1 H at 1.74 Å, 4 O at 1.94–2.27 Å, 1 F at 1.95 Å
P ×1 at 0.4186 0.1845 0.5793; neighbours 4 O at 1.45–1.60 Å
P ×1 at 0.0626 0.0412 0.7967; neighbours 3 O at 1.55–1.82 Å
P ×1 at 0.2001 0.9676 0.2704; neighbours 2 O at 1.51–1.75 Å, 1 F at 1.64 Å
P ×1 at 0.5479 0.0452 0.8540; neighbours 1 H at 1.38 Å, 3 O at 1.47–1.59 Å
H ×1 at 0.8182 0.7134 0.6593; neighbours 1 O at 1.02 Å
H ×1 at 0.5325 0.5360 0.6441; neighbours 1 O at 0.99 Å
H ×1 at 0.9453 0.3955 0.9083; neighbours 1 Fe at 1.74 Å, 1 K at 2.77 Å
H ×1 at 0.6290 0.8954 0.8128; neighbours 1 P at 1.38 Å
H ×1 at 0.2454 0.5328 0.2260; neighbours 1 O at 0.96 Å
H ×1 at 0.8846 0.4645 0.7717; neighbours 1 O at 0.99 Å
O ×1 at 0.8815 0.5526 0.1515; neighbours 1 O at 1.51 Å, 2 Fe at 1.94–2.06 Å, 2 K at 2.74–3.54 Å
O ×1 at 0.3972 0.5007 0.6204; neighbours 1 H at 0.99 Å, 1 O at 1.46 Å, 2 K at 3.04–3.12 Å
O ×1 at 0.0062 0.0776 0.9546; neighbours 1 P at 1.56 Å, 1 Fe at 1.96 Å
O ×1 at 0.9198 0.8934 0.6686; neighbours 1 P at 1.55 Å, 2 K at 2.83–2.88 Å
O ×1 at 0.7537 0.5856 0.6271; neighbours 1 H at 1.02 Å, 1 O at 1.45 Å, 1 K at 2.93 Å
O ×1 at 0.6671 0.2076 0.9601; neighbours 1 P at 1.47 Å, 1 Fe at 2.27 Å, 1 K at 2.76 Å
O ×1 at 0.7381 0.5818 0.2420; neighbours 1 O at 1.51 Å, 1 Fe at 1.89 Å, 2 K at 2.65–2.69 Å
O ×1 at 0.9949 0.9147 0.2348; neighbours 1 P at 1.51 Å, 1 Fe at 1.94 Å, 1 K at 2.76 Å
O ×1 at 0.2269 0.8887 0.8258; neighbours 1 O at 1.47 Å, 1 P at 1.82 Å, 2 K at 2.83–3.36 Å
O ×1 at 0.3889 0.3624 0.6985; neighbours 1 O at 1.46 Å, 1 P at 1.60 Å, 1 K at 2.74 Å
O ×1 at 0.2307 0.1065 0.4605; neighbours 2 P at 1.54–1.75 Å, 1 K at 2.71 Å
O ×1 at 0.2276 0.4160 0.1535; neighbours 1 H at 0.96 Å, 1 Fe at 1.94 Å, 3 K at 2.74–3.51 Å
O ×1 at 0.4413 0.0586 0.6875; neighbours 2 P at 1.57–1.59 Å
O ×1 at 0.3919 0.0045 0.9355; neighbours 1 O at 1.47 Å, 1 P at 1.59 Å, 2 K at 2.86–3.32 Å
O ×1 at 0.5714 0.2092 0.5116; neighbours 1 P at 1.45 Å, 2 K at 2.54–2.74 Å
O ×1 at 0.9044 0.4932 0.6767; neighbours 1 H at 0.99 Å, 1 O at 1.45 Å, 3 K at 2.72–3.14 Å
F ×1 at 0.6256 0.9277 0.2255; neighbours 1 Fe at 1.87 Å, 2 K at 2.64–2.84 Å
F ×1 at 0.9224 0.2769 0.2606; neighbours 1 Fe at 1.95 Å, 3 K at 2.64–2.81 Å
F ×1 at 0.2771 0.8060 0.3362; neighbours 1 P at 1.64 Å, 1 K at 2.89 Å
F ×1 at 0.6204 0.6927 0.9347; neighbours 1 Fe at 1.84 Å, 1 K at 2.63 Å
Volume 253.1 Å³ per formula unit, formation energy -1.516 eV/atom

## Relaxed crystal structures (±0.7 kcal/mol per atom)

Li2Ni2SnO6
Space group Cmce (No. 64), 44 atoms in the conventional cell
Cell: a = 8.679 Å, b = 5.231 Å, c = 9.920 Å
Li ×8 at 0.2500 0.3863 0.7500
Ni ×8 at 0.1631 0.5000 0.5000
Sn ×4 at 0.5000 0.0000 0.0000
O ×16 at 0.1806 0.3547 0.1091
O ×8 at 0.5000 0.1486 0.5985
Volume 112.6 Å³ per formula unit, formation energy -408 kcal/mol

Ba4Cu6PrErO14
Space group Pmmm (No. 47), 26 atoms in the conventional cell
Cell: a = 3.819 Å, b = 3.878 Å, c = 23.276 Å
Ba ×2 at 0.0000 0.0000 0.3390
Ba ×2 at 0.0000 0.0000 0.8429
Pr ×1 at 0.0000 0.0000 0.5000
Er ×1 at 0.0000 0.0000 0.0000
Cu ×2 at 0.5000 0.5000 0.4240
Cu ×2 at 0.5000 0.5000 0.9288
Cu ×2 at 0.5000 0.5000 0.2483
O ×2 at 0.5000 0.5000 0.3278
O ×2 at 0.5000 0.5000 0.8309
O ×2 at 0.5000 0.0000 0.2483
O ×2 at 0.5000 0.0000 0.4358
O ×2 at 0.5000 0.0000 0.9401
O ×2 at 0.0000 0.5000 0.4359
O ×2 at 0.0000 0.5000 0.9402
Volume 344.7 Å³ per formula unit, formation energy -1255 kcal/mol